Crystal structures (computed, machine-learned potential, ±5 kJ/mol per atom)

### K4WH4C8N8O2
Space group Pnma (No. 62), 108 atoms in the conventional cell
Cell: a = 16.623 Å, b = 11.448 Å, c = 8.596 Å
K ×4; neighbours 7 N at 2.76–3.44 Å
K ×4; neighbours 2 O at 2.70 Å, 5 N at 2.79–3.03 Å
K ×8; neighbours 1 O at 2.76 Å, 7 N at 2.85–3.43 Å
H ×8; neighbours 1 O at 0.97 Å
H ×8; neighbours 1 O at 0.96 Å
W ×4; neighbours 8 C at 2.14–2.17 Å
C ×4; neighbours 1 N at 1.17 Å, 1 W at 2.14 Å
C ×4; neighbours 1 N at 1.17 Å, 1 W at 2.17 Å
C ×4; neighbours 1 N at 1.17 Å, 1 W at 2.15 Å
C ×4; neighbours 1 N at 1.17 Å, 1 W at 2.15 Å
C ×8; neighbours 1 N at 1.17 Å, 1 W at 2.14 Å
C ×8; neighbours 1 N at 1.17 Å, 1 W at 2.17 Å
N ×4; neighbours 1 C at 1.17 Å, 3 K at 2.90–3.14 Å
N ×4; neighbours 1 C at 1.17 Å, 4 K at 2.81–3.28 Å
N ×4; neighbours 1 C at 1.17 Å, 4 K at 2.76–3.43 Å
N ×4; neighbours 1 C at 1.17 Å, 3 K at 2.91 Å
N ×8; neighbours 1 C at 1.17 Å, 3 K at 2.78–3.30 Å
N ×8; neighbours 1 C at 1.17 Å, 3 K at 2.85–3.44 Å
O ×8; neighbours 2 H at 0.96 Å, 2 K at 2.70–2.76 Å
Volume 409.0 Å³ per formula unit, formation energy -1016 kJ/mol

---

### SrMg
Space group P3m1 (No. 156), 6 atoms in the conventional cell
Cell: a = 4.049 Å, c = 16.763 Å
Sr ×1; neighbours 6 Mg at 3.63 Å, 6 Sr at 4.05 Å
Sr ×1; neighbours 3 Mg at 3.63 Å, 9 Sr at 4.05–4.25 Å
Sr ×1; neighbours 3 Mg at 3.62 Å, 9 Sr at 4.05–4.25 Å
Mg ×1; neighbours 3 Mg at 3.16 Å, 3 Sr at 3.63 Å
Mg ×1; neighbours 3 Mg at 3.16 Å, 3 Sr at 3.63 Å
Mg ×1; neighbours 6 Sr at 3.62 Å
Volume 79.3 Å³ per formula unit, formation energy 27 kJ/mol

---

### NdPdCd2
Space group Cmcm (No. 63), 16 atoms in the conventional cell
Cell: a = 4.250 Å, b = 9.946 Å, c = 8.242 Å
Nd ×4; neighbours 3 Pd at 2.86–3.00 Å, 10 Cd at 3.34–3.39 Å, 4 Nd at 4.25–4.32 Å
Cd ×8; neighbours 3 Pd at 2.80 Å, 4 Cd at 2.96–3.29 Å, 5 Nd at 3.34–3.39 Å
Pd ×4; neighbours 6 Cd at 2.80 Å, 3 Nd at 2.86–3.00 Å
Volume 87.1 Å³ per formula unit, formation energy -235 kJ/mol

---

### Pr4PtCd
Space group F-43m (No. 216), 96 atoms in the conventional cell
Cell: a = 13.997 Å
Pr ×16; neighbours 3 Pt at 2.92 Å, 3 Cd at 3.47 Å, 9 Pr at 3.59–4.02 Å
Pr ×24; neighbours 2 Pt at 2.91 Å, 2 Cd at 3.57 Å, 10 Pr at 3.69–3.79 Å
Pr ×24; neighbours 2 Cd at 3.39 Å, 2 Pt at 3.59 Å, 10 Pr at 3.59–3.70 Å
Cd ×16; neighbours 3 Cd at 3.13 Å, 9 Pr at 3.39–3.57 Å
Pt ×16; neighbours 9 Pr at 2.91–3.59 Å
Volume 171.4 Å³ per formula unit, formation energy -310 kJ/mol


Crystal structures (±3 kJ/mol per atom)

### Ca3Sn4S11
Space group P1 (No. 1), 36 atoms in the conventional cell
Cell: a = 9.923 Å, b = 9.951 Å, c = 10.328 Å, α = 116.64 °, β = 95.60 °, γ = 103.77 °
Ca ×1 at 0.3205 0.5485 0.3250; neighbours 7 S at 2.79–2.99 Å
Ca ×1 at 0.3593 0.1096 0.5171; neighbours 6 S at 2.77–3.01 Å
Ca ×1 at 0.7379 0.4503 0.8219; neighbours 8 S at 2.83–3.14 Å
Ca ×1 at 0.2197 0.2682 0.9084; neighbours 7 S at 2.74–3.51 Å
Ca ×1 at 0.8765 0.9153 0.5852; neighbours 8 S at 2.80–3.09 Å
Ca ×1 at 0.2813 0.8384 0.0629; neighbours 7 S at 2.74–3.46 Å
Sn ×1 at 0.9499 0.9807 0.0538; neighbours 6 S at 2.59–3.24 Å
Sn ×1 at 0.6444 0.1745 0.9566; neighbours 4 S at 2.47–3.09 Å
Sn ×1 at 0.9643 0.5683 0.2746; neighbours 4 S at 2.37–2.47 Å
Sn ×1 at 0.6194 0.2895 0.3152; neighbours 4 S at 2.58–3.17 Å
Sn ×1 at 0.6094 0.7664 0.1842; neighbours 6 S at 2.42–3.04 Å
Sn ×1 at 0.1393 0.7226 0.6673; neighbours 6 S at 2.48–2.78 Å
Sn ×1 at 0.4723 0.6435 0.7043; neighbours 5 S at 2.44–2.53 Å
Sn ×1 at 0.9429 0.2076 0.4630; neighbours 4 S at 2.46–3.19 Å
S ×1 at 0.1863 0.7856 0.4360; neighbours 2 Sn at 2.47–2.78 Å, 2 Ca at 2.83–2.95 Å
S ×1 at 0.2135 0.1107 0.2486; neighbours 1 S at 2.10 Å, 1 Sn at 2.75 Å, 2 Ca at 2.82–3.01 Å
S ×1 at 0.5524 0.4036 0.5691; neighbours 2 Sn at 2.53–2.58 Å, 2 Ca at 2.83–2.87 Å
S ×1 at 0.8676 0.8905 0.2915; neighbours 3 Sn at 2.45–3.08 Å, 1 Ca at 2.92 Å
S ×1 at 0.9920 0.7061 0.0116; neighbours 1 S at 2.11 Å, 1 Sn at 2.71 Å, 2 Ca at 2.74–2.86 Å
S ×1 at 0.1135 0.1568 0.6116; neighbours 1 Sn at 2.46 Å, 3 Ca at 2.74–2.82 Å
S ×1 at 0.5570 0.8053 0.5833; neighbours 1 S at 2.11 Å, 1 Sn at 2.49 Å, 2 Ca at 2.99–3.09 Å
S ×1 at 0.2302 0.4882 0.5520; neighbours 3 Sn at 2.44–3.19 Å, 1 Ca at 2.84 Å
S ×1 at 0.3828 0.8746 0.8356; neighbours 3 Sn at 2.50–3.09 Å, 1 Ca at 2.78 Å
S ×1 at 0.0491 0.3526 0.1444; neighbours 2 Sn at 2.37–3.24 Å, 2 Ca at 2.79–3.03 Å
S ×1 at 0.0587 0.5772 0.8180; neighbours 1 S at 2.11 Å, 1 Sn at 2.62 Å, 2 Ca at 2.88–3.14 Å
S ×1 at 0.5260 0.0031 0.2942; neighbours 2 Sn at 2.50–2.68 Å, 2 Ca at 2.78–2.92 Å
S ×1 at 0.6523 0.7268 0.9283; neighbours 3 Sn at 2.45–3.09 Å, 1 Ca at 2.84 Å
S ×1 at 0.8960 0.5898 0.5019; neighbours 3 Sn at 2.44–3.17 Å, 1 Ca at 3.02 Å
S ×1 at 0.7430 0.1469 0.6035; neighbours 1 S at 2.11 Å, 1 Sn at 2.68 Å, 2 Ca at 2.86 Å
S ×1 at 0.8532 0.2130 0.8188; neighbours 1 S at 2.11 Å, 1 Sn at 2.67 Å, 3 Ca at 2.85–3.51 Å
S ×1 at 0.0617 0.9545 0.8310; neighbours 2 Sn at 2.53–2.59 Å, 2 Ca at 2.80–2.83 Å
S ×1 at 0.4781 0.2411 0.8183; neighbours 1 Sn at 2.47 Å, 3 Ca at 2.77–2.89 Å
S ×1 at 0.3563 0.2368 0.1739; neighbours 1 S at 2.10 Å, 1 Sn at 2.67 Å, 3 Ca at 2.91–3.46 Å
S ×1 at 0.7322 0.4963 0.1185; neighbours 3 Sn at 2.42–3.04 Å, 1 Ca at 2.89 Å
S ×1 at 0.3634 0.5962 0.0812; neighbours 1 Sn at 2.42 Å, 3 Ca at 2.80–2.82 Å
S ×1 at 0.6192 0.6657 0.3901; neighbours 1 S at 2.11 Å, 1 Sn at 2.73 Å, 2 Ca at 2.80–2.87 Å
Volume 430.2 Å³ per formula unit, formation energy -1709 kJ/mol

### Ba2Cu2YF11
Space group P3_2 (No. 145), 48 atoms in the conventional cell
Cell: a = 7.722 Å, c = 13.063 Å
Ba ×3 at 0.5301 0.1831 0.6676; neighbours 12 F at 2.59–3.19 Å
Ba ×3 at 0.1948 0.5318 0.7981; neighbours 12 F at 2.58–3.49 Å
Y ×3 at 0.1344 0.0212 0.8935; neighbours 7 F at 2.13–2.36 Å
Cu ×3 at 0.6235 0.0036 0.8960; neighbours 4 F at 1.86–2.03 Å
Cu ×3 at 0.7307 0.7147 0.7255; neighbours 5 F at 1.88–2.06 Å
F ×3 at 0.7068 0.1268 0.0329; neighbours 2 Cu at 1.88–1.98 Å, 2 Ba at 2.91–2.98 Å
F ×3 at 0.4912 0.7449 0.9483; neighbours 1 Cu at 1.86 Å, 3 Ba at 2.81–3.03 Å
F ×3 at 0.0917 0.3983 0.4834; neighbours 1 Y at 2.17 Å, 2 Ba at 2.60–2.76 Å
F ×3 at 0.5603 0.3032 0.1801; neighbours 1 Cu at 1.86 Å, 3 Ba at 2.59–3.40 Å
F ×3 at 0.9552 0.6279 0.1899; neighbours 1 Y at 2.20 Å, 3 Ba at 2.66–3.19 Å
F ×3 at 0.2579 0.3713 0.0913; neighbours 2 Cu at 1.90–2.03 Å, 2 Ba at 2.99–3.14 Å
F ×3 at 0.3591 0.0685 0.0022; neighbours 1 Y at 2.13 Å, 2 Ba at 2.58–2.78 Å
F ×3 at 0.0425 0.5352 0.9951; neighbours 1 Cu at 2.05 Å, 3 Ba at 2.79–2.84 Å
F ×3 at 0.9890 0.1946 0.9083; neighbours 1 Cu at 2.06 Å, 1 Y at 2.14 Å, 1 Ba at 2.69 Å
F ×3 at 0.9443 0.0283 0.3851; neighbours 2 Y at 2.34 Å, 2 Ba at 3.14–3.49 Å
F ×3 at 0.8443 0.7508 0.8608; neighbours 1 Cu at 1.93 Å, 1 Y at 2.21 Å, 1 Ba at 2.65 Å
Volume 224.9 Å³ per formula unit, formation energy -5202 kJ/mol

### BaCo2Sn4O11
Space group C2/c (No. 15), 72 atoms in the conventional cell
Cell: a = 6.049 Å, b = 10.552 Å, c = 13.955 Å, β = 90.13 °
Ba ×4 at 0.0000 0.3319 0.2500; neighbours 12 O at 2.89–3.07 Å
Co ×4 at 0.5000 0.1681 0.2500; neighbours 5 O at 1.96–2.40 Å
Co ×4 at 0.7500 0.2500 0.0000; neighbours 6 O at 2.07–2.12 Å
Sn ×8 at 0.0082 0.0028 0.1461; neighbours 6 O at 2.01–2.13 Å
Sn ×4 at 0.2500 0.2500 0.0000; neighbours 6 O at 2.04–2.08 Å
Sn ×4 at 0.0000 0.5000 0.0000; neighbours 6 O at 2.04–2.07 Å
O ×8 at 0.2428 0.4138 0.0825; neighbours 3 Sn at 2.06–2.08 Å, 1 Ba at 2.90 Å
O ×8 at 0.7632 0.4150 0.0815; neighbours 2 Sn at 2.01–2.04 Å, 1 Co at 2.08 Å, 1 Ba at 2.89 Å
O ×8 at 0.0042 0.1737 0.0812; neighbours 2 Sn at 2.02–2.04 Å, 1 Co at 2.07 Å, 1 Ba at 2.89 Å
O ×4 at 0.5000 0.3554 0.2500; neighbours 1 Co at 1.98 Å, 2 Sn at 2.13 Å, 2 Ba at 3.03 Å
O ×8 at 0.2201 0.0745 0.2530; neighbours 1 Co at 1.96 Å, 2 Sn at 2.10 Å, 2 Ba at 3.03–3.07 Å
O ×8 at 0.4910 0.1633 0.0784; neighbours 2 Sn at 2.04 Å, 2 Co at 2.12–2.40 Å
Volume 222.7 Å³ per formula unit, formation energy -3472 kJ/mol